Crystal structure (calculated, machine-learned potential, ±0.03 eV per atom)

### MgPb2TmSbO6
Space group P1 (No. 1), 11 atoms in the conventional cell
Cell: a = 5.621 Å, b = 5.847 Å, c = 6.846 Å, α = 75.13 °, β = 74.31 °, γ = 63.89 °
Tm ×1 at 0.0072 0.0097 0.0471; neighbours 6 O at 2.16–2.41 Å
Mg ×1 at 0.4705 0.3817 0.8800; neighbours 4 O at 1.94–2.00 Å
Sb ×1 at 0.5907 0.5788 0.2987; neighbours 3 O at 1.94–1.95 Å
Pb ×1 at 0.2204 0.1282 0.5747; neighbours 4 O at 2.19–2.97 Å
Pb ×1 at 0.8827 0.7323 0.7482; neighbours 4 O at 2.27–2.58 Å
O ×1 at 0.8173 0.1595 0.7384; neighbours 1 Mg at 1.96 Å, 2 Pb at 2.19–2.34 Å, 1 Tm at 2.41 Å
O ×1 at 0.6251 0.3478 0.1226; neighbours 1 Sb at 1.95 Å, 1 Mg at 2.00 Å, 1 Tm at 2.23 Å
O ×1 at 0.2039 0.2651 0.8625; neighbours 1 Mg at 1.94 Å, 1 Tm at 2.19 Å, 2 Pb at 2.28–2.58 Å
O ×1 at 0.2147 0.8074 0.3034; neighbours 1 Sb at 1.94 Å, 1 Tm at 2.16 Å, 1 Pb at 2.97 Å
O ×1 at 0.2637 0.7531 0.7997; neighbours 1 Mg at 1.97 Å, 2 Pb at 2.29–2.32 Å, 1 Tm at 2.30 Å
O ×1 at 0.7558 0.7842 0.0831; neighbours 1 Sb at 1.95 Å, 1 Tm at 2.25 Å, 1 Pb at 2.27 Å
Volume 192.1 Å³ per formula unit, formation energy -23.23 eV per formula unit

* * *

Crystal structures

### MgPb2YSbO6
Space group Cm (No. 8), 22 atoms in the conventional cell
Cell: a = 10.449 Å, b = 6.325 Å, c = 5.874 Å, β = 107.55 °
Y ×2 at 0.5246 0.5000 0.0785; neighbours 6 O at 2.25–2.31 Å
Mg ×2 at 0.4380 0.5000 0.5526; neighbours 5 O at 1.99–2.17 Å
Sb ×2 at 0.9273 0.5000 0.4391; neighbours 3 O at 1.99 Å
Pb ×2 at 0.1867 0.5000 0.9858; neighbours 5 O at 2.19–2.94 Å
Pb ×2 at 0.7581 0.5000 0.7912; neighbours 3 O at 2.22–2.41 Å
O ×4 at 0.0846 0.2009 0.7975; neighbours 1 Mg at 2.17 Å, 2 Pb at 2.22–2.29 Å, 1 Y at 2.31 Å
O ×4 at 0.9277 0.7744 0.2731; neighbours 1 Sb at 1.99 Å, 1 Mg at 2.15 Å, 1 Y at 2.25 Å, 1 Pb at 2.94 Å
O ×2 at 0.7278 0.5000 0.3687; neighbours 1 Sb at 2.00 Å, 1 Y at 2.29 Å, 1 Pb at 2.41 Å
O ×2 at 0.3298 0.5000 0.7784; neighbours 1 Mg at 1.99 Å, 1 Pb at 2.19 Å, 1 Y at 2.26 Å
Volume 185.1 Å³ per formula unit, formation energy -21.62 eV per formula unit

### MgPb2TeO6
Space group C2 (No. 5), 20 atoms in the conventional cell
Cell: a = 9.698 Å, b = 5.633 Å, c = 5.655 Å, β = 125.44 °
Mg ×2 at 0.5000 0.5083 0.5000; neighbours 6 O at 2.05–2.14 Å
Te ×2 at 0.5000 0.9986 0.0000; neighbours 6 O at 1.91–1.93 Å
Pb ×4 at 0.2506 0.5279 0.7547; neighbours 12 O at 2.54–3.08 Å
O ×4 at 0.4785 0.2326 0.2208; neighbours 1 Te at 1.91 Å, 1 Mg at 2.14 Å, 4 Pb at 2.58–3.04 Å
O ×4 at 0.7402 0.9845 0.2804; neighbours 1 Te at 1.91 Å, 1 Mg at 2.07 Å, 4 Pb at 2.59–3.07 Å
O ×4 at 0.0230 0.2513 0.7901; neighbours 1 Te at 1.93 Å, 1 Mg at 2.05 Å, 4 Pb at 2.54–3.08 Å
Volume 125.9 Å³ per formula unit, formation energy -16.15 eV per formula unit

### MgPb2TeO6
Space group Fm-3m (No. 225), 40 atoms in the conventional cell
Cell: a = 7.929 Å
Mg ×4 at 0.5000 0.0000 0.0000; neighbours 6 O at 2.06 Å
Te ×4 at 0.0000 0.0000 0.0000; neighbours 6 O at 1.91 Å
Pb ×8 at 0.2500 0.7500 0.7500; neighbours 12 O at 2.80 Å
O ×24 at 0.5000 0.2593 0.0000; neighbours 1 Te at 1.91 Å, 1 Mg at 2.06 Å, 4 Pb at 2.80 Å
Volume 124.6 Å³ per formula unit, formation energy -16.08 eV per formula unit
Same arrangement of atoms: Rb2KDyCl6, Rb2NaGaBr6, Rb2CuBiBr6, Cs2InSbF6